# Relaxed crystal structures (computed, ±3 kJ/mol per atom)

### Ca2FeP2O12
Space group P-1 (No. 2), 17 atoms in the conventional cell
Cell: a = 5.272 Å, b = 6.309 Å, c = 6.967 Å, α = 77.40 °, β = 77.25 °, γ = 73.61 °
Ca ×2 at 0.6646 0.6443 0.7922; neighbours 8 O at 2.22–3.15 Å
Fe ×1 at 0.0000 0.0000 0.0000; neighbours 6 O at 1.70–1.93 Å
P ×2 at 0.5678 0.7866 0.2782; neighbours 4 O at 1.48–1.65 Å
O ×2 at 0.7553 0.1119 0.6456; neighbours 1 O at 1.43 Å, 1 P at 1.65 Å, 1 Ca at 3.04 Å
O ×2 at 0.6732 0.6834 0.4665; neighbours 1 P at 1.48 Å, 1 Ca at 2.22 Å
O ×2 at 0.6562 0.0033 0.1685; neighbours 1 P at 1.55 Å, 1 Fe at 1.93 Å, 1 Ca at 2.41 Å
O ×2 at 0.5943 0.6256 0.1392; neighbours 1 P at 1.51 Å, 2 Ca at 2.34–2.38 Å
O ×2 at 0.9008 0.2814 0.9300; neighbours 1 Fe at 1.70 Å, 2 Ca at 2.38–3.15 Å
O ×2 at 0.1222 0.0660 0.2121; neighbours 1 O at 1.43 Å, 1 Fe at 1.90 Å, 1 Ca at 2.39 Å
Volume 213.8 Å³ per formula unit, formation energy −3209 kJ/mol

### CaFe2Sb2P6O24
Space group R-3 (No. 148), 105 atoms in the conventional cell
Cell: a = 8.217 Å, c = 22.296 Å
Ca ×3 at 0.0000 0.0000 0.0000; neighbours 6 O at 2.41 Å
Fe ×6 at 0.0000 0.0000 0.8534; neighbours 6 O at 1.93–2.06 Å
Sb ×6 at 0.6667 0.3333 0.6841; neighbours 6 O at 1.94–1.95 Å
P ×18 at 0.2899 0.9978 0.7499; neighbours 4 O at 1.49–1.57 Å
O ×18 at 0.7748 0.8586 0.6981; neighbours 1 P at 1.57 Å, 1 Sb at 1.95 Å
O ×18 at 0.5776 0.1112 0.9331; neighbours 1 P at 1.55 Å, 1 Sb at 1.94 Å
O ×18 at 0.9904 0.1943 0.8075; neighbours 1 P at 1.49 Å, 1 Fe at 1.93 Å
O ×18 at 0.9646 0.8006 0.9157; neighbours 1 P at 1.51 Å, 1 Fe at 2.06 Å, 1 Ca at 2.41 Å
Volume 434.5 Å³ per formula unit, formation energy −7892 kJ/mol
Same arrangement of atoms: CdFe2Sb2P6O24

### CaFeSnP3O12
Space group R3c (No. 161), 108 atoms in the conventional cell
Cell: a = 8.585 Å, c = 21.903 Å
Ca ×6 at 0.0000 0.0000 0.9975; neighbours 6 O at 2.34–2.42 Å
Fe ×6 at 0.6667 0.3333 0.6862; neighbours 6 O at 1.93–2.06 Å
Sn ×6 at 0.3333 0.6667 0.8137; neighbours 6 O at 1.98–2.05 Å
P ×18 at 0.7079 0.7065 0.7511; neighbours 4 O at 1.51–1.55 Å
O ×18 at 0.5308 0.8562 0.9744; neighbours 1 P at 1.51 Å, 1 Fe at 1.93 Å
O ×18 at 0.5171 0.6843 0.7505; neighbours 1 P at 1.55 Å, 1 Sn at 2.05 Å, 1 Ca at 2.42 Å
O ×18 at 0.6894 0.5207 0.7495; neighbours 1 P at 1.52 Å, 1 Fe at 2.06 Å, 1 Ca at 2.34 Å
O ×18 at 0.1237 0.6470 0.8585; neighbours 1 P at 1.53 Å, 1 Sn at 1.98 Å
Volume 233.0 Å³ per formula unit, formation energy −4396 kJ/mol
Same arrangement of atoms: NaInTaP3O12, AgCaTiP3O12, NaZnGaS3O12, NaGaNbP3O12

### SrCaFeP2O8
Space group P-1 (No. 2), 26 atoms in the conventional cell
Cell: a = 5.606 Å, b = 6.831 Å, c = 9.420 Å, α = 109.23 °, β = 101.37 °, γ = 98.51 °
Sr ×2 at 0.2659 0.8069 0.0625; neighbours 8 O at 2.53–2.92 Å
Ca ×2 at 0.0135 0.4186 0.6626; neighbours 6 O at 2.27–2.39 Å
Fe ×2 at 0.6317 0.8409 0.5581; neighbours 6 O at 1.97–2.44 Å
P ×2 at 0.3842 0.4151 0.2181; neighbours 4 O at 1.52–1.56 Å
P ×2 at 0.8402 0.0359 0.2973; neighbours 4 O at 1.51–1.56 Å
O ×2 at 0.8529 0.5555 0.8795; neighbours 1 P at 1.54 Å, 1 Ca at 2.36 Å, 2 Sr at 2.57–2.72 Å
O ×2 at 0.6107 0.4566 0.1570; neighbours 1 P at 1.52 Å, 1 Ca at 2.27 Å, 1 Sr at 2.54 Å
O ×2 at 0.6582 0.8040 0.7698; neighbours 1 P at 1.53 Å, 1 Fe at 2.07 Å, 1 Sr at 2.53 Å
O ×2 at 0.9537 0.0920 0.6870; neighbours 1 P at 1.56 Å, 1 Fe at 2.13 Å, 1 Ca at 2.30 Å, 1 Sr at 2.81 Å
O ×2 at 0.0253 0.7295 0.5996; neighbours 1 P at 1.55 Å, 2 Ca at 2.29–2.38 Å, 1 Fe at 2.44 Å
O ×2 at 0.2631 0.9986 0.8720; neighbours 1 P at 1.51 Å, 2 Sr at 2.55–2.63 Å
O ×2 at 0.4223 0.5836 0.3843; neighbours 1 P at 1.56 Å, 1 Fe at 1.97 Å, 1 Ca at 2.39 Å
O ×2 at 0.6288 0.9646 0.3669; neighbours 1 P at 1.55 Å, 2 Fe at 2.18–2.23 Å, 1 Sr at 2.92 Å
Volume 162.5 Å³ per formula unit, formation energy −3628 kJ/mol

### CaFe2Ti2P6O24
Space group R3 (No. 146), 105 atoms in the conventional cell
Cell: a = 8.149 Å, c = 22.088 Å
Ca ×3 at 0.0000 0.0000 0.0005; neighbours 6 O at 2.37–2.43 Å
Ti ×3 at 0.6667 0.3333 0.1874; neighbours 6 O at 1.86–2.01 Å
Ti ×3 at 0.3333 0.6667 0.0200; neighbours 6 O at 1.91–1.94 Å
Fe ×3 at 0.3333 0.6667 0.3155; neighbours 6 O at 1.84–1.86 Å
Fe ×3 at 0.0000 0.0000 0.1482; neighbours 6 O at 1.92–2.05 Å
P ×9 at 0.0047 0.7118 0.2520; neighbours 4 O at 1.50–1.56 Å
P ×9 at 0.3829 0.0523 0.0809; neighbours 4 O at 1.51–1.56 Å
O ×9 at 0.7557 0.5483 0.0304; neighbours 1 P at 1.56 Å, 1 Fe at 1.86 Å
O ×9 at 0.8678 0.4970 0.2476; neighbours 1 P at 1.54 Å, 1 Ti at 2.01 Å, 1 Ca at 2.43 Å
O ×9 at 0.0236 0.8094 0.1924; neighbours 1 P at 1.50 Å, 1 Fe at 1.92 Å
O ×9 at 0.2082 0.7540 0.2677; neighbours 1 P at 1.56 Å, 1 Fe at 1.84 Å
O ×9 at 0.4775 0.1408 0.1412; neighbours 1 P at 1.53 Å, 1 Ti at 1.86 Å
O ×9 at 0.1727 0.9822 0.0839; neighbours 1 P at 1.51 Å, 1 Fe at 2.05 Å, 1 Ca at 2.37 Å
O ×9 at 0.4229 0.8943 0.0662; neighbours 1 P at 1.51 Å, 1 Ti at 1.91 Å
O ×9 at 0.8562 0.0769 0.3021; neighbours 1 P at 1.53 Å, 1 Ti at 1.94 Å
Volume 423.4 Å³ per formula unit, formation energy −8473 kJ/mol

### CaFeVP4O14
Space group P1 (No. 1), 21 atoms in the conventional cell
Cell: a = 4.813 Å, b = 7.118 Å, c = 7.868 Å, α = 89.24 °, β = 88.95 °, γ = 73.16 °
Ca ×1 at 0.1871 0.2494 0.4524; neighbours 7 O at 2.33–2.78 Å
V ×1 at 0.7670 0.7328 0.5070; neighbours 6 O at 1.94–2.08 Å
Fe ×1 at 0.2126 0.2625 0.9999; neighbours 6 O at 1.94–2.13 Å
P ×1 at 0.6048 0.4864 0.1979; neighbours 4 O at 1.49–1.60 Å
P ×1 at 0.7711 0.1162 0.7640; neighbours 4 O at 1.49–1.64 Å
P ×1 at 0.2214 0.8734 0.2644; neighbours 4 O at 1.50–1.57 Å
P ×1 at 0.3807 0.5145 0.7098; neighbours 4 O at 1.49–1.63 Å
O ×1 at 0.9545 0.8127 0.3068; neighbours 1 P at 1.50 Å, 1 V at 1.96 Å
O ×1 at 0.8285 0.9501 0.6417; neighbours 1 P at 1.49 Å, 1 V at 1.98 Å
O ×1 at 0.8231 0.4240 0.0581; neighbours 1 P at 1.49 Å, 1 Fe at 1.94 Å
O ×1 at 0.7430 0.4899 0.3714; neighbours 1 P at 1.53 Å, 1 V at 2.08 Å, 1 Ca at 2.41 Å
O ×1 at 0.5757 0.6445 0.6988; neighbours 1 P at 1.50 Å, 1 V at 1.94 Å
O ×1 at 0.3862 0.9011 0.4241; neighbours 1 P at 1.54 Å, 1 V at 1.99 Å, 1 Ca at 2.40 Å
O ×1 at 0.4325 0.7092 0.1527; neighbours 2 P at 1.57–1.60 Å
O ×1 at 0.5624 0.2942 0.6488; neighbours 2 P at 1.63 Å, 1 Ca at 2.49 Å
O ×1 at 0.6023 0.1026 0.9237; neighbours 1 P at 1.50 Å, 1 Fe at 1.98 Å
O ×1 at 0.3901 0.3653 0.2128; neighbours 1 P at 1.53 Å, 1 Fe at 2.13 Å, 1 Ca at 2.36 Å
O ×1 at 0.2662 0.4956 0.8847; neighbours 1 P at 1.49 Å, 1 Fe at 1.96 Å
O ×1 at 0.1487 0.5532 0.5732; neighbours 1 P at 1.53 Å, 1 V at 1.98 Å, 1 Ca at 2.33 Å
O ×1 at 0.1508 0.0675 0.1705; neighbours 1 P at 1.51 Å, 1 Fe at 2.00 Å, 1 Ca at 2.62 Å
O ×1 at 0.0467 0.1771 0.7870; neighbours 1 P at 1.52 Å, 1 Fe at 2.04 Å, 1 Ca at 2.78 Å
Volume 257.9 Å³ per formula unit, formation energy −5257 kJ/mol